Relaxed crystal structure (computed, machine-learned potential, ±0.05 eV per atom)

### CeY4Zn5
Space group P4/mmm (No. 123), 10 atoms in the conventional cell
Cell: a = 3.574 Å, c = 18.039 Å
Ce ×1 at 0.0000 0.0000 0.0000
Y ×2 at 0.0000 0.0000 0.2050
Y ×2 at 0.0000 0.0000 0.4017
Zn ×2 at 0.5000 0.5000 0.1096
Zn ×2 at 0.5000 0.5000 0.3027
Zn ×1 at 0.5000 0.5000 0.5000
Volume 230.4 Å³ per formula unit, formation energy −3.52 eV per formula unit